Polymorphs of Li2VBO4 (computed, ±1.2 kcal/mol)

A) Pna2_1, 73.9 Å³ per formula unit, relative energy 8.0 kcal/mol
   Li: 4 O at 1.90–2.03 Å
   Li: 4 O at 1.86–2.01 Å
   V: 4 O at 1.87–1.91 Å
   B: 4 O at 1.48 Å
   O: 1 B at 1.49 Å, 1 V at 1.87 Å, 2 Li at 1.90–1.99 Å
   O: 1 B at 1.48 Å, 2 Li at 1.86–1.90 Å, 1 V at 1.89 Å
   O: 1 B at 1.49 Å, 1 V at 1.90 Å, 2 Li at 2.01–2.03 Å
   O: 1 B at 1.49 Å, 1 V at 1.91 Å, 2 Li at 1.94–2.02 Å
B) Pna2_1, 72.3 Å³ per formula unit, relative energy 6.4 kcal/mol
   Li: 4 O at 1.85–1.97 Å
   Li: 4 O at 1.88–2.20 Å
   V: 5 O at 1.86–2.68 Å
   B: 4 O at 1.47–1.50 Å
   O: 1 B at 1.50 Å, 2 V at 1.96–2.68 Å, 2 Li at 1.97–2.20 Å
   O: 1 B at 1.48 Å, 1 V at 1.90 Å, 2 Li at 1.92–1.98 Å
   O: 1 B at 1.49 Å, 1 V at 1.89 Å, 2 Li at 1.94 Å
   O: 1 B at 1.47 Å, 2 Li at 1.85–1.88 Å, 1 V at 1.86 Å
C) P2_1/c, 73.5 Å³ per formula unit, relative energy 0.0 kcal/mol
   Li: 4 O at 1.92–2.05 Å
   Li: 4 O at 1.87–2.05 Å
   V: 6 O at 1.86–2.32 Å
   B: 3 O at 1.37–1.39 Å
   O: 1 B at 1.37 Å, 3 Li at 1.94–2.05 Å, 1 V at 2.20 Å
   O: 1 B at 1.39 Å, 1 Li at 1.92 Å, 2 V at 2.08–2.32 Å
   O: 1 B at 1.39 Å, 2 Li at 1.87–2.05 Å, 1 V at 2.01 Å
   O: 2 V at 1.86–1.89 Å, 2 Li at 1.87–1.92 Å
D) Pnma, 70.8 Å³ per formula unit, relative energy 9.2 kcal/mol
   Li: 4 O at 1.84–1.97 Å
   V: 5 O at 1.83–2.52 Å
   B: 4 O at 1.48–1.51 Å
   O: 1 B at 1.48 Å, 2 Li at 1.92–1.95 Å, 1 V at 1.92 Å
   O: 1 B at 1.48 Å, 1 V at 1.83 Å, 2 Li at 1.84 Å
   O: 1 B at 1.51 Å, 2 Li at 1.97 Å, 2 V at 2.02–2.52 Å
E) Pc, 72.3 Å³ per formula unit, relative energy 7.0 kcal/mol
   Li: 4 O at 1.89–2.06 Å
   Li: 4 O at 1.85–2.00 Å
   V: 5 O at 1.86–2.70 Å
   B: 4 O at 1.48–1.50 Å
   O: 1 B at 1.49 Å, 1 V at 1.90 Å, 2 Li at 1.93–2.06 Å
   O: 1 B at 1.49 Å, 1 V at 1.89 Å, 2 Li at 1.92–1.95 Å
   O: 1 B at 1.48 Å, 2 Li at 1.85–1.89 Å, 1 V at 1.86 Å
   O: 1 B at 1.50 Å, 2 V at 1.96–2.70 Å, 2 Li at 2.00–2.05 Å
F) Pmn2_1, 70.6 Å³ per formula unit, relative energy 8.5 kcal/mol
   Li: 4 O at 1.85–1.98 Å
   V: 5 O at 1.84–2.56 Å
   B: 4 O at 1.48–1.51 Å
   O: 1 B at 1.48 Å, 1 V at 1.84 Å, 2 Li at 1.85 Å
   O: 1 B at 1.51 Å, 2 Li at 1.98 Å, 2 V at 2.01–2.56 Å
   O: 1 B at 1.49 Å, 2 Li at 1.92 Å, 1 V at 1.93 Å
G) C222_1, 74.8 Å³ per formula unit, relative energy 9.6 kcal/mol
   Li: 4 O at 1.94–2.02 Å
   Li: 4 O at 1.87–1.98 Å
   V: 4 O at 1.86–1.92 Å
   B: 4 O at 1.48 Å
   O: 1 B at 1.48 Å, 1 V at 1.92 Å, 2 Li at 1.98–2.02 Å
   O: 1 B at 1.49 Å, 1 V at 1.86 Å, 2 Li at 1.87–1.94 Å

* * *

Polymorphs of Na2VBPO7 (±1.9 kcal/mol)

1) P2_1/m, 151.6 Å³ per formula unit, relative energy 0.0 kcal/mol; a = 5.353 Å, b = 6.282 Å, c = 9.027 Å, β = 92.6 °
   Na: 6 O at 2.15–2.95 Å
   V: 6 O at 1.83–2.07 Å
   B: 3 O at 1.29–1.44 Å
   P: 4 O at 1.52–1.54 Å
   O: 0 to 1 B at 1.29–1.44 Å, 1 to 2 Na at 2.15–2.95 Å, 0 to 1 V at 1.83–2.07 Å, 0 to 1 P at 1.52–1.54 Å
2) P-1, 151.3 Å³ per formula unit, relative energy 0.4 kcal/mol; a = 8.259 Å, b = 8.285 Å, c = 8.992 Å, α = 91.5 °, β = 91.5 °, γ = 100.2 °
   Na: 6 O at 2.15–3.04 Å
   V: 6 O at 1.74–2.07 Å
   B: 3 O at 1.29–1.52 Å
   P: 4 O at 1.52–1.55 Å
   O: 0 to 1 B at 1.29–1.52 Å, 1 to 2 Na at 2.15–3.04 Å, 0 to 1 V at 1.74–2.07 Å, 0 to 1 P at 1.52–1.55 Å
3) Cm, 151.0 Å³ per formula unit, relative energy 0.6 kcal/mol; a = 10.548 Å, b = 12.768 Å, c = 10.234 Å, β = 118.8 °
   Na: 5 to 6 O at 2.16–3.02 Å
   V: 6 O at 1.73–2.05 Å
   B: 3 O at 1.29–1.53 Å
   P: 4 O at 1.53–1.55 Å
   O: 0 to 1 B at 1.29–1.53 Å, 1 to 2 Na at 2.16–3.02 Å, 0 to 1 V at 1.73–2.05 Å, 0 to 1 P at 1.53–1.55 Å